# Crystal structures of Mg14ZrFe (computed, ±7 meV/atom)

a) P-6m2, 345.8 Å³ per formula unit, relative energy 13 meV/atom; a = 6.325 Å, c = 9.982 Å
   Mg: 10 to 12 Mg at 3.04–3.29 Å, 0 to 2 Zr at 3.11–3.16 Å, 0 to 2 Fe at 2.99–3.16 Å
   Zr: 12 Mg at 3.11–3.16 Å
   Fe: 12 Mg at 2.99–3.16 Å
b) Amm2, 345.7 Å³ per formula unit, relative energy 0 meV/atom; a = 10.075 Å, b = 6.178 Å, c = 11.110 Å
   Mg: 8 to 12 Mg at 3.00–3.30 Å, 0 to 2 Fe at 2.91–3.31 Å, 0 to 2 Zr at 3.06–3.21 Å
   Zr: 10 Mg at 3.06–3.21 Å, 2 Fe at 3.09 Å
   Fe: 10 Mg at 2.91–3.31 Å, 2 Zr at 3.09 Å